## Relaxed crystal structures (calculated, from a machine-learned potential, ±0.05 eV per atom)

### HgBrO3
Space group C2/c (No. 15), 40 atoms in the conventional cell
Cell: a = 18.695 Å, b = 4.429 Å, c = 8.477 Å, β = 107.46 °
Hg ×8 at 0.4353 0.4690 0.5139
Br ×8 at 0.3251 0.9528 0.1605
O ×8 at 0.4119 0.0780 0.2067
O ×8 at 0.3190 0.7917 0.3300
O ×8 at 0.3267 0.3493 0.5388
Volume 83.7 Å³ per formula unit, formation energy -0.06 eV per formula unit

### BaZnTb2O5
Space group Pnma (No. 62), 36 atoms in the conventional cell
Cell: a = 12.369 Å, b = 5.717 Å, c = 7.079 Å
Ba ×4 at 0.0999 0.7500 0.4219
Tb ×4 at 0.7925 0.2500 0.1207
Tb ×4 at 0.5744 0.2500 0.3992
Zn ×4 at 0.6503 0.2500 0.8097
O ×4 at 0.1001 0.2500 0.4263
O ×8 at 0.7752 0.0022 0.8575
O ×8 at 0.5652 0.4963 0.6675
Volume 125.2 Å³ per formula unit, formation energy -29.04 eV per formula unit

### YClO
Space group R-3m (No. 166), 18 atoms in the conventional cell
Cell: a = 3.776 Å, c = 27.895 Å
Y ×6 at 0.6667 0.3333 0.0510
Cl ×6 at 0.6667 0.3333 0.2207
O ×6 at 0.3333 0.6667 0.0303
Volume 57.4 Å³ per formula unit, formation energy -10.56 eV per formula unit
Same arrangement of atoms: CeBrO, YBrO, PrBrO, ZrNCl

### CsCuScF6
Space group C2/m (No. 12), 36 atoms in the conventional cell
Cell: a = 12.845 Å, b = 7.174 Å, c = 7.669 Å, β = 123.22 °
Cs ×4 at 0.8982 0.5000 0.6493
Sc ×2 at 0.5000 0.5000 0.0000
Sc ×2 at 0.0000 0.0000 0.5000
Cu ×4 at 0.7500 0.7500 0.0000
F ×4 at 0.9357 0.0000 0.6933
F ×4 at 0.8052 0.5000 0.0570
F ×8 at 0.6218 0.2991 0.6642
F ×8 at 0.6196 0.7037 0.0538
Volume 147.8 Å³ per formula unit, formation energy -29.16 eV per formula unit

### Lu6Pb5
Space group Ibam (No. 72), 44 atoms in the conventional cell
Cell: a = 9.122 Å, b = 19.872 Å, c = 6.354 Å
Lu ×8 at 0.0000 0.3046 0.2500
Lu ×8 at 0.2317 0.4411 0.0000
Lu ×8 at 0.1117 0.1417 0.0000
Pb ×8 at 0.3037 0.2939 0.0000
Pb ×4 at 0.5000 0.5000 0.7500
Pb ×8 at 0.3991 0.0761 0.0000
Volume 288.0 Å³ per formula unit, formation energy -7.11 eV per formula unit

### Mn2Si4N7
Space group Cmc2_1 (No. 36), 52 atoms in the conventional cell
Cell: a = 5.881 Å, b = 9.880 Å, c = 9.322 Å
Mn ×4 at 0.5000 0.6808 0.2628
Mn ×4 at 0.5000 0.3884 0.1836
Si ×4 at 0.5000 0.9927 0.1892
Si ×8 at 0.7388 0.4333 0.4531
Si ×4 at 0.5000 0.1924 0.4420
N ×8 at 0.7276 0.2789 0.3724
N ×4 at 0.5000 0.5247 0.4010
N ×8 at 0.2494 0.5624 0.1352
N ×4 at 0.5000 0.8290 0.1247
N ×4 at 0.5000 0.0137 0.3823
Volume 135.4 Å³ per formula unit, formation energy -10.60 eV per formula unit

* * *

## Relaxed crystal structures (±1.2 kcal/mol per atom)

TbNi3Ga2
Space group P-62m (No. 189), 18 atoms in the conventional cell
Cell: a = 8.741 Å, c = 4.048 Å
Tb ×2 at 0.3333 0.6667 0.0000
Tb ×1 at 0.0000 0.0000 0.5000
Ga ×3 at 0.0000 0.2731 0.0000
Ga ×3 at 0.0000 0.5209 0.5000
Ni ×6 at 0.6261 0.7991 0.5000
Ni ×3 at 0.0000 0.7076 0.0000
Volume 89.3 Å³ per formula unit, formation energy -83 kcal/mol
Same arrangement of atoms: CeNi3Ga2, DyNi3Ga2, NdNi3Ga2, TbCo3Ga2

Er2CrGe4
Space group Amm2 (No. 38), 14 atoms in the conventional cell
Cell: a = 4.188 Å, b = 4.231 Å, c = 15.295 Å
Er ×2 at 0.5000 0.0000 0.5981
Er ×2 at 0.0000 0.5000 0.8951
Cr ×2 at 0.5000 0.0000 0.7981
Ge ×2 at 0.5000 0.0000 0.9527
Ge ×2 at 0.0000 0.5000 0.5646
Ge ×2 at 0.5000 0.5000 0.7345
Ge ×2 at 0.0000 0.0000 0.7394
Volume 135.5 Å³ per formula unit, formation energy -83 kcal/mol

Zn3CuP2O9
Space group C2/m (No. 12), 60 atoms in the conventional cell
Cell: a = 9.787 Å, b = 7.983 Å, c = 9.687 Å, β = 119.72 °
Zn ×8 at 0.9887 0.6956 0.6685
Zn ×4 at 0.6544 0.5000 0.6096
Cu ×4 at 0.5000 0.3103 0.0000
P ×4 at 0.2026 0.5000 0.0002
P ×4 at 0.2582 0.5000 0.6437
O ×4 at 0.0000 0.8212 0.5000
O ×4 at 0.2366 0.5000 0.1693
O ×8 at 0.1022 0.3428 0.9155
O ×4 at 0.3583 0.5000 0.9933
O ×4 at 0.1181 0.5000 0.6712
O ×8 at 0.3524 0.3408 0.7122
O ×4 at 0.6874 0.0000 0.4574
Volume 164.3 Å³ per formula unit, formation energy -723 kcal/mol

LiVPO5
Space group P2_1/c (No. 14), 64 atoms in the conventional cell
Cell: a = 4.916 Å, b = 9.274 Å, c = 16.617 Å, β = 93.00 °
Li ×4 at 0.0776 0.2247 0.0796
Li ×4 at 0.1540 0.6054 0.1832
V ×4 at 0.9885 0.9024 0.1129
V ×4 at 0.5899 0.4309 0.1436
P ×4 at 0.4452 0.7253 0.0358
P ×4 at 0.5144 0.0968 0.1750
O ×4 at 0.1591 0.7942 0.0240
O ×4 at 0.6510 0.8377 0.0636
O ×4 at 0.4630 0.3370 0.0434
O ×4 at 0.4210 0.6071 0.1000
O ×4 at 0.9176 0.4384 0.1407
O ×4 at 0.7979 0.0810 0.1410
O ×4 at 0.2882 0.0441 0.1158
O ×4 at 0.0379 0.8020 0.1904
O ×4 at 0.4665 0.2569 0.1918
O ×4 at 0.4770 0.5171 0.2447
Volume 94.6 Å³ per formula unit, formation energy -471 kcal/mol

KBrF4
Space group I4/mcm (No. 140), 24 atoms in the conventional cell
Cell: a = 6.098 Å, c = 11.018 Å
K ×4 at 0.5000 0.5000 0.2500
Br ×4 at 0.0000 0.5000 0.5000
F ×16 at 0.3446 0.8446 0.1214
Volume 102.4 Å³ per formula unit, formation energy -229 kcal/mol
Same arrangement of atoms: PdPbF4, SrCuF4, AgAuF4, NaBrF4

VOF3
Space group Cm (No. 8), 40 atoms in the conventional cell
Cell: a = 5.879 Å, b = 7.737 Å, c = 11.867 Å, β = 99.49 °
V ×2 at 0.0300 0.0000 0.9722
V ×2 at 0.0320 0.0000 0.4656
V ×2 at 0.5206 0.0000 0.2249
V ×2 at 0.5258 0.0000 0.7060
O ×2 at 0.2013 0.0000 0.3771
O ×2 at 0.2278 0.0000 0.8991
O ×2 at 0.3149 0.0000 0.6016
O ×2 at 0.7052 0.0000 0.1444
F ×4 at 0.4827 0.2889 0.0137
F ×4 at 0.5115 0.2887 0.5131
F ×2 at 0.7794 0.0000 0.8606
F ×2 at 0.7485 0.0000 0.3746
F ×4 at 0.4832 0.2131 0.2656
F ×4 at 0.4752 0.1969 0.7642
F ×2 at 0.2481 0.0000 0.1248
F ×2 at 0.7619 0.0000 0.6362
Volume 66.5 Å³ per formula unit, formation energy -303 kcal/mol